# Relaxed crystal structures (computed, machine-learned potential, ±0.7 kcal/mol per atom)

Na2SO4
Space group Fddd (No. 70), 56 atoms in the conventional cell, origin choice 2
Cell: a = 5.827 Å, b = 9.701 Å, c = 12.216 Å
Na ×16 at 0.3750 0.6906 0.8750; neighbours 6 O at 2.31–2.49 Å
S ×8 at 0.8750 0.8750 0.8750; neighbours 4 O at 1.48 Å
O ×32 at 0.7712 0.7148 0.1932; neighbours 1 S at 1.48 Å, 3 Na at 2.31–2.49 Å
Volume 86.3 Å³ per formula unit, formation energy -336 kcal/mol

---

Na2Sb8S13O2
Space group Cm (No. 8), 50 atoms in the conventional cell
Cell: a = 9.848 Å, b = 23.163 Å, c = 7.198 Å, β = 128.97 °
Na ×4 at 0.4061 0.9090 0.8871; neighbours 1 O at 2.49 Å, 4 S at 2.76–2.94 Å
Sb ×4 at 0.0014 0.7493 0.0233; neighbours 3 S at 2.39–2.51 Å
Sb ×4 at 0.0803 0.9072 0.2012; neighbours 3 S at 2.44 Å
Sb ×4 at 0.0172 0.6702 0.4945; neighbours 3 S at 2.45–2.50 Å
Sb ×4 at 0.4124 0.6680 0.4956; neighbours 3 S at 2.45–2.49 Å
S ×4 at 0.3186 0.8204 0.0494; neighbours 2 Sb at 2.50 Å, 1 Na at 2.76 Å
S ×4 at 0.2353 0.6058 0.5436; neighbours 2 Sb at 2.45 Å
S ×4 at 0.1919 0.6719 0.0520; neighbours 2 Sb at 2.49–2.51 Å, 1 Na at 2.94 Å
S ×4 at 0.1877 0.7751 0.4367; neighbours 1 Sb at 2.39 Å
S ×4 at 0.3940 0.9252 0.4813; neighbours 2 Sb at 2.44–2.50 Å, 1 Na at 2.87 Å
S ×4 at 0.0351 0.9258 0.4937; neighbours 2 Sb at 2.45–2.49 Å, 1 Na at 2.92 Å
S ×2 at 0.4892 0.5000 0.9931; neighbours 2 Sb at 2.45 Å
O ×2 at 0.6920 0.0000 0.0677; neighbours 1 O at 1.21 Å
O ×2 at 0.0742 0.5000 0.0792; neighbours 1 O at 1.21 Å, 2 Na at 2.49 Å
Volume 638.3 Å³ per formula unit, formation energy -228 kcal/mol

* * *

# Relaxed crystal structures (±3 kJ/mol per atom)

Na6Sc4Si3S3O24
Space group P1 (No. 1), 120 atoms in the conventional cell
Cell: a = 8.951 Å, b = 8.962 Å, c = 22.138 Å, α = 89.24 °, β = 89.89 °, γ = 60.05 °
Na: neighbours 5 to 8 O at 2.24–3.04 Å
Sc: neighbours 6 O at 1.92–2.37 Å
Si: neighbours 4 O at 1.61–1.67 Å
S: neighbours 4 O at 1.45–1.49 Å
O: neighbours 0 to 1 Si at 1.61–1.67 Å, 1 Sc at 1.92–2.37 Å, 0 to 3 Na at 2.24–3.04 Å, 0 to 1 S at 1.45–1.49 Å
Volume 512.8 Å³ per formula unit, formation energy −10535 kJ/mol

Na6Sc8Si3S9O48
Space group P1 (No. 1), 222 atoms in the conventional cell
Cell: a = 8.777 Å, b = 15.274 Å, c = 22.316 Å, α = 89.41 °, β = 89.87 °, γ = 89.94 °
Na: neighbours 6 to 8 O at 2.28–3.04 Å
Sc: neighbours 6 O at 1.86–2.31 Å
Si: neighbours 4 O at 1.60–1.64 Å
S: neighbours 4 O at 1.44–1.49 Å
O: neighbours 0 to 1 Si at 1.60–1.64 Å, 1 Sc at 1.86–2.31 Å, 0 to 2 Na at 2.28–3.04 Å, 0 to 1 S at 1.44–1.49 Å
Volume 997.2 Å³ per formula unit, formation energy −18407 kJ/mol

Na2Sc2SiS2O12
Space group Cc (No. 9), 228 atoms in the conventional cell
Cell: a = 15.320 Å, b = 8.876 Å, c = 22.243 Å, β = 90.41 °
Na ×4 at 0.1838 0.8227 0.2425; neighbours 8 O at 2.37–2.94 Å
Na ×4 at 0.3400 0.3052 0.5962; neighbours 7 O at 2.27–2.71 Å
Na ×4 at 0.6535 0.3374 0.9293; neighbours 7 O at 2.32–2.65 Å
Na ×4 at 0.5117 0.4811 0.5009; neighbours 6 O at 2.35–2.63 Å
Na ×4 at 0.6904 0.9745 0.8353; neighbours 6 O at 2.28–2.79 Å
Na ×4 at 0.3392 0.0226 0.1665; neighbours 6 O at 2.39–2.65 Å
Sc ×4 at 0.9951 0.0043 0.3533; neighbours 6 O at 1.92–2.19 Å
Sc ×4 at 0.5008 0.4965 0.6473; neighbours 6 O at 1.97–2.22 Å
Sc ×4 at 0.6715 0.9918 0.6859; neighbours 6 O at 1.94–2.19 Å
Sc ×4 at 0.6623 0.0016 0.9794; neighbours 6 O at 1.98–2.25 Å
Sc ×4 at 0.3260 0.0054 0.0185; neighbours 6 O at 1.90–2.28 Å
Sc ×4 at 0.3300 0.9801 0.3138; neighbours 6 O at 1.95–2.23 Å
Si ×4 at 0.3539 0.6563 0.2450; neighbours 4 O at 1.61–1.64 Å
Si ×4 at 0.6640 0.6960 0.5810; neighbours 4 O at 1.61–1.64 Å
Si ×4 at 0.1825 0.1555 0.9101; neighbours 4 O at 1.61–1.64 Å
S ×4 at 0.6455 0.6577 0.2570; neighbours 4 O at 1.45–1.48 Å
S ×4 at 0.4966 0.2096 0.2489; neighbours 4 O at 1.46–1.47 Å
S ×4 at 0.8141 0.1445 0.5833; neighbours 4 O at 1.46 Å
S ×4 at 0.5185 0.1432 0.5830; neighbours 4 O at 1.45–1.48 Å
S ×4 at 0.4807 0.1503 0.9179; neighbours 4 O at 1.45–1.48 Å
S ×4 at 0.3362 0.7107 0.9206; neighbours 4 O at 1.46–1.48 Å
O ×4 at 0.6054 0.6277 0.3155; neighbours 1 S at 1.47 Å, 1 Sc at 2.19 Å, 1 Na at 2.65 Å
O ×4 at 0.5120 0.3103 0.3002; neighbours 1 S at 1.47 Å, 1 Sc at 2.10 Å, 1 Na at 2.94 Å
O ×4 at 0.4086 0.5965 0.3022; neighbours 1 Si at 1.61 Å, 1 Sc at 1.92 Å
O ×4 at 0.4032 0.3846 0.6833; neighbours 1 Si at 1.61 Å, 1 Sc at 1.97 Å, 1 Na at 2.27 Å
O ×4 at 0.4866 0.7023 0.6934; neighbours 1 S at 1.47 Å, 1 Sc at 2.11 Å
O ×4 at 0.0982 0.9268 0.7096; neighbours 1 S at 1.48 Å, 1 Sc at 2.12 Å, 1 Na at 2.68 Å
O ×4 at 0.7679 0.1193 0.6398; neighbours 1 S at 1.46 Å, 1 Sc at 2.13 Å
O ×4 at 0.6775 0.8083 0.6386; neighbours 1 Si at 1.64 Å, 1 Sc at 1.94 Å, 2 Na at 2.59–2.67 Å
O ×4 at 0.5682 0.0991 0.6361; neighbours 1 S at 1.45 Å, 1 Sc at 2.15 Å
O ×4 at 0.5645 0.8952 0.0279; neighbours 1 S at 1.46 Å, 1 Sc at 2.08 Å
O ×4 at 0.6577 0.2032 0.0202; neighbours 1 Si at 1.62 Å, 1 Sc at 2.01 Å, 1 Na at 2.35 Å
O ×4 at 0.7618 0.9099 0.0326; neighbours 1 S at 1.46 Å, 1 Sc at 2.09 Å
O ×4 at 0.4371 0.0973 0.9717; neighbours 1 S at 1.45 Å, 1 Sc at 2.16 Å
O ×4 at 0.3465 0.7833 0.9798; neighbours 1 S at 1.47 Å, 1 Sc at 2.18 Å, 1 Na at 2.71 Å
O ×4 at 0.2414 0.0667 0.9605; neighbours 1 Si at 1.64 Å, 1 Sc at 1.90 Å, 1 Na at 2.53 Å
O ×4 at 0.2289 0.8730 0.3452; neighbours 1 Si at 1.63 Å, 1 Sc at 1.95 Å, 1 Na at 2.42 Å
O ×4 at 0.3344 0.1770 0.3727; neighbours 1 S at 1.46 Å, 1 Sc at 2.19 Å
O ×4 at 0.4342 0.8957 0.3635; neighbours 1 S at 1.46 Å, 1 Sc at 2.08 Å
O ×4 at 0.0887 0.9297 0.4123; neighbours 1 Si at 1.63 Å, 1 Sc at 2.05 Å, 2 Na at 2.32–2.35 Å
O ×4 at 0.4081 0.3956 0.4138; neighbours 1 S at 1.46 Å, 1 Sc at 2.13 Å, 1 Na at 2.61 Å
O ×4 at 0.4883 0.6837 0.4204; neighbours 1 S at 1.48 Å, 1 Sc at 2.19 Å, 2 Na at 2.54–2.56 Å
O ×4 at 0.8969 0.0603 0.5823; neighbours 1 S at 1.47 Å, 1 Sc at 2.22 Å, 2 Na at 2.45–2.63 Å
O ×4 at 0.5804 0.5877 0.5873; neighbours 1 Si at 1.61 Å, 1 Sc at 1.99 Å, 1 Na at 2.38 Å
O ×4 at 0.5047 0.3080 0.5830; neighbours 1 S at 1.48 Å, 1 Sc at 2.20 Å, 2 Na at 2.39–2.54 Å
O ×4 at 0.7560 0.9182 0.7466; neighbours 1 Si at 1.64 Å, 1 Sc at 1.98 Å, 2 Na at 2.28–2.41 Å
O ×4 at 0.5749 0.8862 0.7445; neighbours 1 S at 1.47 Å, 1 Sc at 2.19 Å, 2 Na at 2.49–2.79 Å
O ×4 at 0.6450 0.1807 0.7462; neighbours 1 S at 1.45 Å, 1 Sc at 2.19 Å, 1 Na at 2.78 Å
O ×4 at 0.5703 0.0895 0.9147; neighbours 1 S at 1.48 Å, 1 Sc at 2.15 Å, 2 Na at 2.56–2.76 Å
O ×4 at 0.7523 0.1279 0.9180; neighbours 1 S at 1.48 Å, 1 Sc at 2.25 Å, 2 Na at 2.41–2.47 Å
O ×4 at 0.6758 0.8341 0.9213; neighbours 1 Si at 1.61 Å, 1 Sc at 1.98 Å, 1 Na at 2.30 Å
O ×4 at 0.4321 0.9294 0.0841; neighbours 1 S at 1.47 Å, 1 Sc at 2.28 Å, 2 Na at 2.47–2.53 Å
O ×4 at 0.2543 0.9035 0.0805; neighbours 1 Si at 1.64 Å, 1 Sc at 1.99 Å, 2 Na at 2.30–2.54 Å
O ×4 at 0.3318 0.1941 0.0783; neighbours 1 S at 1.46 Å, 1 Sc at 2.14 Å, 1 Na at 2.49 Å
O ×4 at 0.2360 0.1011 0.2562; neighbours 1 S at 1.48 Å, 1 Sc at 2.20 Å, 2 Na at 2.61–2.65 Å
O ×4 at 0.4187 0.1183 0.2568; neighbours 1 S at 1.46 Å, 1 Sc at 2.23 Å, 1 Na at 2.49 Å
O ×4 at 0.3383 0.8392 0.2452; neighbours 1 Si at 1.64 Å, 1 Sc at 1.98 Å, 2 Na at 2.37–2.39 Å
Volume 252.1 Å³ per formula unit, formation energy −4823 kJ/mol

Na4Sc2Si2SO12
Space group Cc (No. 9), 84 atoms in the conventional cell
Cell: a = 15.330 Å, b = 9.097 Å, c = 9.019 Å, β = 124.66 °
Na ×4 at 0.1582 0.9197 0.6014; neighbours 8 O at 2.41–2.98 Å
Na ×4 at 0.0402 0.3791 0.2456; neighbours 7 O at 2.36–2.89 Å
Na ×4 at 0.3119 0.4482 0.8882; neighbours 7 O at 2.34–2.93 Å
Na ×4 at 0.2574 0.2505 0.5137; neighbours 6 O at 2.38–2.46 Å
Sc ×4 at 0.3944 0.2611 0.3489; neighbours 6 O at 1.97–2.32 Å
Sc ×4 at 0.1057 0.2518 0.6521; neighbours 6 O at 2.01–2.25 Å
Si ×4 at 0.0011 0.0512 0.2510; neighbours 4 O at 1.62 Å
Si ×4 at 0.1494 0.5981 0.5402; neighbours 4 O at 1.62–1.63 Å
S ×4 at 0.3474 0.0968 0.9608; neighbours 4 O at 1.46 Å
O ×4 at 0.3255 0.1301 0.0955; neighbours 1 S at 1.46 Å, 1 Sc at 2.24 Å, 1 Na at 2.63 Å
O ×4 at 0.4248 0.4500 0.2808; neighbours 1 Si at 1.63 Å, 1 Sc at 1.97 Å, 2 Na at 2.59–2.93 Å
O ×4 at 0.5334 0.1567 0.4796; neighbours 1 Si at 1.62 Å, 1 Sc at 1.99 Å, 2 Na at 2.36–2.86 Å
O ×4 at 0.1649 0.3666 0.8810; neighbours 1 Si at 1.62 Å, 1 Sc at 2.01 Å, 2 Na at 2.34–2.80 Å
O ×4 at 0.0701 0.0563 0.7110; neighbours 1 Si at 1.62 Å, 1 Sc at 2.02 Å, 2 Na at 2.42–2.98 Å
O ×4 at 0.9560 0.3603 0.5282; neighbours 1 S at 1.46 Å, 1 Sc at 2.14 Å, 1 Na at 2.87 Å
O ×4 at 0.2345 0.3175 0.2295; neighbours 1 Si at 1.63 Å, 1 Sc at 2.10 Å, 3 Na at 2.41–2.46 Å
O ×4 at 0.4228 0.3387 0.5842; neighbours 1 Si at 1.63 Å, 1 Sc at 2.04 Å, 3 Na at 2.38–2.52 Å
O ×4 at 0.3322 0.0616 0.4231; neighbours 1 S at 1.47 Å, 1 Sc at 2.32 Å, 3 Na at 2.45–2.89 Å
O ×4 at 0.2751 0.1780 0.7913; neighbours 1 S at 1.48 Å, 1 Sc at 2.25 Å, 3 Na at 2.45–2.86 Å
O ×4 at 0.0848 0.1502 0.4258; neighbours 1 Si at 1.63 Å, 1 Sc at 2.09 Å, 3 Na at 2.46–2.49 Å
O ×4 at 0.1601 0.4209 0.5680; neighbours 1 Si at 1.63 Å, 1 Sc at 2.09 Å, 3 Na at 2.39–2.48 Å
Volume 258.6 Å³ per formula unit, formation energy −5737 kJ/mol

Na2Sc8SiS11O48
Space group P1 (No. 1), 210 atoms in the conventional cell
Cell: a = 8.724 Å, b = 15.097 Å, c = 22.479 Å, α = 90.03 °, β = 90.10 °, γ = 90.02 °
Na: neighbours 6 O at 2.25–2.79 Å
Sc: neighbours 6 O at 1.85–2.22 Å
Si: neighbours 4 O at 1.61–1.63 Å
S: neighbours 4 O at 1.44–1.49 Å
O: neighbours 0 to 1 S at 1.44–1.49 Å, 1 Sc at 1.85–2.22 Å, 0 to 1 Si at 1.61–1.63 Å, 0 to 1 Na at 2.25–2.79 Å
Volume 986.9 Å³ per formula unit, formation energy −16487 kJ/mol

Na6Sc4Sn4Si5S7O48
Space group P1 (No. 1), 222 atoms in the conventional cell
Cell: a = 8.735 Å, b = 15.160 Å, c = 22.433 Å, α = 89.92 °, β = 89.95 °, γ = 89.98 °
Na: neighbours 5 to 9 O at 2.20–3.04 Å
Sc: neighbours 6 O at 1.87–2.38 Å
Si: neighbours 4 O at 1.58–1.66 Å
Sn: neighbours 6 O at 1.90–2.31 Å
S: neighbours 4 O at 1.43–1.50 Å
O: neighbours 0 to 1 S at 1.43–1.50 Å, 0 to 1 Sc at 1.87–2.38 Å, 0 to 2 Na at 2.20–3.04 Å, 0 to 1 Sn at 1.90–2.31 Å, 0 to 1 Si at 1.58–1.66 Å
Volume 990.3 Å³ per formula unit, formation energy −16867 kJ/mol

Na10Sc4Sn4Si7S5O48
Space group P1 (No. 1), 234 atoms in the conventional cell
Cell: a = 8.883 Å, b = 15.301 Å, c = 22.228 Å, α = 88.42 °, β = 89.92 °, γ = 89.97 °
Na: neighbours 5 to 8 O at 2.26–3.05 Å
Sc: neighbours 6 O at 1.96–2.37 Å
Si: neighbours 4 O at 1.59–1.67 Å
Sn: neighbours 6 O at 1.90–2.31 Å
S: neighbours 4 O at 1.43–1.50 Å
O: neighbours 0 to 1 S at 1.43–1.50 Å, 0 to 1 Sc at 1.96–2.37 Å, 0 to 3 Na at 2.26–3.05 Å, 0 to 1 Si at 1.59–1.67 Å, 0 to 1 Sn at 1.90–2.31 Å
Volume 1006.7 Å³ per formula unit, formation energy −18778 kJ/mol

Na4Sc2Sn2Si3S3O24
Space group P1 (No. 1), 114 atoms in the conventional cell
Cell: a = 8.811 Å, b = 8.816 Å, c = 22.231 Å, α = 89.98 °, β = 89.70 °, γ = 60.17 °
Na: neighbours 6 to 8 O at 2.18–3.05 Å
Sc: neighbours 6 O at 1.88–2.36 Å
Si: neighbours 4 O at 1.58–1.67 Å
Sn: neighbours 6 O at 1.90–2.34 Å
S: neighbours 4 O at 1.43–1.51 Å
O: neighbours 0 to 1 Si at 1.58–1.67 Å, 0 to 1 Sc at 1.88–2.36 Å, 0 to 2 Na at 2.18–3.05 Å, 0 to 1 S at 1.43–1.51 Å, 0 to 1 Sn at 1.90–2.34 Å
Volume 499.3 Å³ per formula unit, formation energy −8890 kJ/mol